# Polymorphs of LiFeSi3O8 (computed, machine-learned potential, ±7 meV/atom)

a) P-1, 178.0 Å³ per formula unit, energy above the lowest 1071 meV/atom
   Li: 4 O at 1.91–2.04 Å
   Fe: 3 O at 1.85–1.95 Å, 1 Fe at 2.56 Å
   Si: 3 O at 1.60–1.73 Å, 0 to 1 Si at 2.32 Å
   O: 0 to 1 O at 1.48 Å, 0 to 2 Si at 1.60–1.73 Å, 0 to 2 Fe at 1.85–1.95 Å, 0 to 1 Li at 1.91–2.04 Å
b) C2/c, 159.7 Å³ per formula unit, energy above the lowest 10 meV/atom
   Li: 4 O at 1.90–2.16 Å
   Fe: 4 O at 1.81–1.91 Å
   Si: 4 O at 1.58–1.64 Å
   O: 1 to 2 Si at 1.58–1.64 Å, 0 to 1 Fe at 1.81–1.91 Å, 0 to 1 Li at 1.90–2.16 Å
c) P-1, 153.0 Å³ per formula unit, energy above the lowest 579 meV/atom
   Li: 4 O at 1.96–2.16 Å
   Fe: 5 O at 1.81–2.08 Å
   Si: 3 to 4 O at 1.59–1.82 Å, 0 to 1 Si at 2.35 Å
   O: 0 to 1 O at 1.46 Å, 1 to 2 Si at 1.59–1.82 Å, 0 to 2 Fe at 1.81–2.08 Å, 0 to 1 Li at 1.96–2.16 Å
d) P1, 157.4 Å³ per formula unit, energy above the lowest 15 meV/atom
   Li: 4 O at 1.89–2.19 Å
   Fe: 4 O at 1.80–1.92 Å
   Si: 4 O at 1.58–1.66 Å
   O: 1 to 2 Si at 1.58–1.66 Å, 0 to 1 Fe at 1.80–1.92 Å, 0 to 1 Li at 1.89–2.19 Å
e) P-1, 142.0 Å³ per formula unit, energy above the lowest 29 meV/atom
   Li: 4 O at 1.95–2.20 Å
   Fe: 6 O at 1.92–2.42 Å
   Si: 4 O at 1.59–1.66 Å
   O: 1 to 2 Si at 1.59–1.66 Å, 0 to 2 Fe at 1.92–2.42 Å, 0 to 1 Li at 1.95–2.20 Å
f) P-1, 155.9 Å³ per formula unit, energy above the lowest 0 meV/atom
   Li: 4 O at 2.02–2.12 Å
   Fe: 4 O at 1.84–1.88 Å
   Si: 4 O at 1.60–1.65 Å
   O: 1 to 2 Si at 1.60–1.65 Å, 0 to 1 Fe at 1.84–1.88 Å, 0 to 1 Li at 2.02–2.12 Å
g) P-1, 158.6 Å³ per formula unit, energy above the lowest 1064 meV/atom
   Li: 6 O at 1.95–2.17 Å
   Fe: 4 O at 1.91–2.03 Å
   Si: 3 to 4 O at 1.62–1.85 Å, 1 to 2 Si at 2.35–2.54 Å
   O: 0 to 1 O at 1.49 Å, 0 to 2 Si at 1.62–1.85 Å, 0 to 2 Li at 1.95–2.17 Å, 0 to 2 Fe at 1.91–2.03 Å
h) P-1, 157.3 Å³ per formula unit, energy above the lowest 0 meV/atom
   Li: 4 O at 1.93–2.18 Å
   Fe: 4 O at 1.82–1.90 Å
   Si: 4 O at 1.58–1.65 Å
   O: 1 to 2 Si at 1.58–1.65 Å, 0 to 1 Li at 1.93–2.18 Å, 0 to 1 Fe at 1.82–1.90 Å

# Polymorphs of LiFeSi4O10 (±2 kcal/mol)

1) P4/ncc, 195.9 Å³ per formula unit, relative energy 22.8 kcal/mol
   Li: 4 O at 2.25 Å
   Fe: 4 O at 1.93 Å
   Si: 4 O at 1.60 Å
   O: 1 to 2 Si at 1.60 Å, 0 to 1 Fe at 1.93 Å, 0 to 1 Li at 2.25 Å

2) P2/c, 218.8 Å³ per formula unit, relative energy 0.0 kcal/mol
   Li: 4 O at 1.91 Å
   Fe: 4 O at 1.85 Å
   Si: 4 O at 1.60 Å
   O: 1 to 2 Si at 1.60 Å, 0 to 1 Fe at 1.85 Å, 0 to 1 Li at 1.91 Å

3) Pnc2, 188.0 Å³ per formula unit, relative energy 5.0 kcal/mol
   Li: 6 O at 1.89–2.43 Å
   Fe: 6 O at 1.87–2.57 Å
   Si: 4 O at 1.59–1.65 Å
   O: 1 to 2 Si at 1.59–1.65 Å, 0 to 1 Fe at 1.87–2.57 Å, 0 to 1 Li at 1.89–2.43 Å